## Crystal structures (computed, machine-learned potential, ±3 kJ/mol per atom)

### CrFe3V4O16
Space group C2 (No. 5), 48 atoms in the conventional cell
Cell: a = 9.878 Å, b = 8.895 Å, c = 6.827 Å, β = 107.41 °
V ×2 at 0.0000 0.7480 0.0000; neighbours 4 O at 1.66–1.79 Å
V ×2 at 0.0000 0.2483 0.0000; neighbours 4 O at 1.66–1.79 Å
V ×4 at 0.7726 0.5029 0.4017; neighbours 4 O at 1.67–1.84 Å
Cr ×2 at 0.0000 0.8224 0.5000; neighbours 6 O at 1.93–2.04 Å
Fe ×2 at 0.0000 0.1855 0.5000; neighbours 6 O at 1.92–2.12 Å
Fe ×4 at 0.2961 0.4982 0.1371; neighbours 6 O at 1.91–2.10 Å
O ×4 at 0.9540 0.1528 0.2014; neighbours 1 V at 1.79 Å, 2 Fe at 1.97–2.03 Å
O ×4 at 0.9535 0.8437 0.2011; neighbours 1 V at 1.79 Å, 1 Cr at 1.96 Å, 1 Fe at 2.02 Å
O ×4 at 0.1425 0.6448 0.1124; neighbours 1 V at 1.66 Å, 1 Fe at 1.97 Å
O ×4 at 0.1427 0.3516 0.1110; neighbours 1 V at 1.66 Å, 1 Fe at 1.97 Å
O ×4 at 0.7017 0.5005 0.1425; neighbours 1 V at 1.70 Å, 1 Fe at 1.91 Å
O ×4 at 0.3614 0.4980 0.4601; neighbours 1 V at 1.84 Å, 1 Cr at 2.04 Å, 2 Fe at 2.10–2.12 Å
O ×4 at 0.8640 0.3441 0.4747; neighbours 1 V at 1.67 Å, 1 Fe at 1.92 Å
O ×4 at 0.8647 0.6615 0.4726; neighbours 1 V at 1.67 Å, 1 Cr at 1.93 Å
Volume 286.2 Å³ per formula unit, formation energy -4955 kJ/mol

---

### NiPO4
Space group R3 (No. 146), 108 atoms in the conventional cell
Cell: a = 13.631 Å, c = 8.908 Å
Ni ×9 at 0.8001 0.7960 0.2476; neighbours 4 O at 1.82 Å
Ni ×9 at 0.7843 0.9825 0.7472; neighbours 4 O at 1.82–1.84 Å
P ×9 at 0.6694 0.1323 0.4178; neighbours 4 O at 1.53–1.54 Å
P ×9 at 0.8042 0.7869 0.5841; neighbours 4 O at 1.52–1.54 Å
O ×9 at 0.4707 0.8594 0.6043; neighbours 1 P at 1.54 Å, 1 Ni at 1.84 Å
O ×9 at 0.5592 0.7729 0.7675; neighbours 1 P at 1.53 Å, 1 Ni at 1.82 Å
O ×9 at 0.6656 0.0173 0.4148; neighbours 1 P at 1.54 Å, 1 Ni at 1.83 Å
O ×9 at 0.7970 0.9267 0.2170; neighbours 1 P at 1.53 Å, 1 Ni at 1.82 Å
O ×9 at 0.6876 0.6781 0.5866; neighbours 1 P at 1.54 Å, 1 Ni at 1.83 Å
O ×9 at 0.7859 0.8877 0.6042; neighbours 1 P at 1.52 Å, 1 Ni at 1.82 Å
O ×9 at 0.8622 0.7992 0.4314; neighbours 1 P at 1.54 Å, 1 Ni at 1.83 Å
O ×9 at 0.8773 0.7814 0.7100; neighbours 1 P at 1.53 Å, 1 Ni at 1.82 Å
Volume 79.6 Å³ per formula unit, formation energy -984 kJ/mol

---

### Sr2FeNbO6
Space group Fm-3m (No. 225), 40 atoms in the conventional cell
Cell: a = 7.911 Å
Sr ×8 at 0.7500 0.2500 0.2500; neighbours 12 O at 2.80 Å
Nb ×4 at 0.5000 0.0000 0.5000; neighbours 6 O at 1.97 Å
Fe ×4 at 0.5000 0.5000 0.5000; neighbours 6 O at 1.99 Å
O ×24 at 0.2515 0.0000 0.5000; neighbours 1 Nb at 1.97 Å, 1 Fe at 1.99 Å, 4 Sr at 2.80 Å
Volume 123.8 Å³ per formula unit, formation energy -2810 kJ/mol